Relaxed crystal structure (calculated, machine-learned potential, ±0.03 eV per atom)

KSrNdWO6
Space group P4_2 (No. 77), 40 atoms in the conventional cell
Cell: a = 8.365 Å, c = 8.280 Å
K ×2 at 0.0000 0.0000 0.4990; neighbours 12 O at 2.72–3.24 Å
K ×2 at 0.5000 0.5000 0.4964; neighbours 12 O at 2.71–3.24 Å
Sr ×2 at 0.5000 0.0000 0.0481; neighbours 8 O at 2.48–2.82 Å
Sr ×2 at 0.0000 0.5000 0.9989; neighbours 8 O at 2.68–2.71 Å
Nd ×4 at 0.7459 0.2461 0.7558; neighbours 6 O at 2.25–2.39 Å
W ×4 at 0.2480 0.7482 0.2511; neighbours 6 O at 1.89–1.96 Å
O ×4 at 0.0258 0.7477 0.2040; neighbours 1 W at 1.90 Å, 1 Nd at 2.31 Å, 1 Sr at 2.69 Å, 2 K at 2.72–3.24 Å
O ×4 at 0.9793 0.7425 0.7834; neighbours 1 W at 1.95 Å, 1 Nd at 2.31 Å, 2 Sr at 2.71–2.82 Å, 2 K at 2.80–3.20 Å
O ×4 at 0.2517 0.5260 0.2042; neighbours 1 W at 1.90 Å, 1 Nd at 2.32 Å, 2 K at 2.71–3.20 Å, 1 Sr at 2.71 Å
O ×4 at 0.2386 0.4795 0.7844; neighbours 1 W at 1.96 Å, 1 Nd at 2.31 Å, 2 Sr at 2.68–2.80 Å, 2 K at 2.81–3.24 Å
O ×4 at 0.2909 0.7914 0.0228; neighbours 1 W at 1.96 Å, 1 Nd at 2.25 Å, 1 Sr at 2.48 Å, 2 K at 3.00 Å
O ×4 at 0.7128 0.7875 0.9733; neighbours 1 W at 1.89 Å, 1 Nd at 2.39 Å, 1 Sr at 2.59 Å, 2 K at 3.00 Å
Volume 144.8 Å³ per formula unit, formation energy -29.04 eV per formula unit